Relaxed crystal structures (computed, ±0.03 eV/atom)

### CoEu2O4
Space group P2_1/c (No. 14), 28 atoms in the conventional cell
Cell: a = 5.810 Å, b = 6.974 Å, c = 10.055 Å, β = 113.58 °
Eu ×4 at 0.0113 0.0042 0.6961; neighbours 8 O at 2.32–3.11 Å
Eu ×4 at 0.7168 0.3645 0.4385; neighbours 7 O at 2.24–2.93 Å
Co ×4 at 0.6207 0.7914 0.4133; neighbours 4 O at 1.90–2.02 Å
O ×4 at 0.8855 0.6470 0.3711; neighbours 1 Co at 2.02 Å, 4 Eu at 2.34–2.66 Å
O ×4 at 0.7292 0.2747 0.2166; neighbours 1 Co at 1.93 Å, 4 Eu at 2.32–2.93 Å
O ×4 at 0.3047 0.1318 0.9093; neighbours 1 Co at 2.00 Å, 4 Eu at 2.29–3.11 Å
O ×4 at 0.7516 0.0442 0.4504; neighbours 1 Co at 1.90 Å, 3 Eu at 2.24–2.41 Å
Volume 93.4 Å³ per formula unit, formation energy -2.728 eV/atom

### Li13Mn2O12
Space group P1 (No. 1), 27 atoms in the conventional cell
Cell: a = 5.345 Å, b = 5.767 Å, c = 9.100 Å, α = 73.39 °, β = 73.37 °, γ = 62.80 °
Li ×1 at 0.9923 0.3855 0.1111; neighbours 4 O at 1.85–2.00 Å
Li ×1 at 0.9962 0.6706 0.2590; neighbours 4 O at 1.90–1.97 Å
Li ×1 at 0.0083 0.7859 0.5327; neighbours 5 O at 1.90–2.19 Å
Li ×1 at 0.4759 0.4078 0.8985; neighbours 4 O at 1.90–2.10 Å
Li ×1 at 0.4881 0.7741 0.9625; neighbours 5 O at 1.91–2.08 Å
Li ×1 at 0.4878 0.8685 0.2383; neighbours 4 O at 1.85–2.04 Å
Li ×1 at 0.3824 0.8236 0.6562; neighbours 4 O at 1.87–2.20 Å
Li ×1 at 0.5588 0.0857 0.4071; neighbours 4 O at 1.81–2.05 Å
Li ×1 at 0.5174 0.1509 0.7382; neighbours 4 O at 1.79–1.91 Å
Li ×1 at 0.5294 0.4138 0.1736; neighbours 5 O at 1.95–2.24 Å
Li ×1 at 0.0383 0.2178 0.4385; neighbours 5 O at 1.86–2.18 Å
Li ×1 at 0.0181 0.3646 0.7291; neighbours 4 O at 1.90–2.02 Å
Li ×1 at 0.0012 0.6589 0.8673; neighbours 4 O at 1.88–2.02 Å
Mn ×1 at 0.9614 0.0218 0.9908; neighbours 6 O at 1.74–2.00 Å
Mn ×1 at 0.5341 0.5028 0.4894; neighbours 6 O at 1.85–1.98 Å
O ×1 at 0.7938 0.4174 0.9457; neighbours 6 Li at 1.90–2.15 Å, 1 Mn at 2.00 Å
O ×1 at 0.7368 0.5037 0.2867; neighbours 5 Li at 1.85–2.18 Å, 1 Mn at 1.85 Å
O ×1 at 0.8057 0.5386 0.5647; neighbours 1 Mn at 1.88 Å, 4 Li at 1.90–2.20 Å
O ×1 at 0.7084 0.0061 0.9128; neighbours 1 Mn at 1.74 Å, 4 Li at 1.91–2.05 Å
O ×1 at 0.7725 0.0352 0.1921; neighbours 1 Mn at 1.83 Å, 4 Li at 1.90–2.04 Å
O ×1 at 0.7156 0.1312 0.5429; neighbours 4 Li at 1.79–1.93 Å, 1 Mn at 1.88 Å
O ×1 at 0.3408 0.8833 0.4480; neighbours 5 Li at 1.85–1.99 Å, 1 Mn at 1.92 Å
O ×1 at 0.2369 0.0124 0.8202; neighbours 1 Mn at 1.80 Å, 4 Li at 1.87–1.91 Å
O ×1 at 0.2250 0.0296 0.1021; neighbours 3 Li at 1.86–1.98 Å, 1 Mn at 1.98 Å
O ×1 at 0.2536 0.4675 0.4037; neighbours 5 Li at 1.92–2.20 Å, 1 Mn at 1.98 Å
O ×1 at 0.2912 0.5238 0.6999; neighbours 6 Li at 1.88–2.19 Å, 1 Mn at 1.98 Å
O ×1 at 0.1680 0.6337 0.0401; neighbours 6 Li at 1.92–2.24 Å, 1 Mn at 1.97 Å
Volume 235.1 Å³ per formula unit, formation energy -1.863 eV/atom